# Mixtures of solids and their lowest-energy products at 0 K (computed)

SbBr3 + RuBr3: no products of lower energy found
SmBr3 + Bi: no products of lower energy found
2 OsSe2 + 5 Ce2Se3 -> 2 Os + Ce10Se19   -14 ± 30 kcal/mol
ZnCl2 + TlCl3: no products of lower energy found
MgF2 + Ba -> Mg + BaF2   -21 ± 1.8 kcal/mol
3 SiS2 + 4 Ho -> 3 Si + 2 Ho2S3   -389 ± 10 kcal/mol
PbBr2 + Sn: no products of lower energy found
ZnTe + HfTe2: no products of lower energy found
ThO2 + Ni: no products of lower energy found
2 OsSe2 + 5 Pr2Se3 -> 2 Os + Pr10Se19   -10 ± 30 kcal/mol